Mixtures of solids and their lowest-energy products at 0 K (computed)

PdBr2 + IrBr3: no products of lower energy found
NdN + Sc ⟶ Nd + ScN   -1.11 ± 0.3 eV
8 Ir2S3 + 15 Ti ⟶ 16 Ir + 3 Ti5S8   -42.36 ± 1.4 eV


NbBr5 + PrBr3: no products of lower energy found
PbTe + Ru: no products of lower energy found
Gd2S3 + Lu → 2 GdS + LuS   -32 ± 5 kcal/mol